Relaxed crystal structures (computed, ±0.05 eV/atom)

AlSe2Cl4
Space group Pbam (No. 55), 56 atoms in the conventional cell
Cell: a = 13.068 Å, b = 13.099 Å, c = 9.234 Å
Al ×4 at 0.6731 0.8949 0.0000; neighbours 4 Cl at 2.11–2.16 Å
Al ×4 at 0.6177 0.6662 0.5000; neighbours 4 Cl at 2.11–2.16 Å
Se ×4 at 0.0000 0.0000 0.1759; neighbours 2 Se at 2.30 Å
Se ×4 at 0.3771 0.0175 0.5000; neighbours 2 Se at 2.30 Å
Se ×4 at 0.5000 0.0000 0.6758; neighbours 2 Se at 2.30 Å
Se ×4 at 0.4753 0.3786 0.0000; neighbours 2 Se at 2.30 Å
Cl ×8 at 0.2127 0.5134 0.8138; neighbours 1 Al at 2.16 Å
Cl ×4 at 0.2415 0.2418 0.0000; neighbours 1 Al at 2.11 Å
Cl ×4 at 0.5121 0.8685 0.0000; neighbours 1 Al at 2.13 Å
Cl ×8 at 0.0294 0.7876 0.6866; neighbours 1 Al at 2.16 Å
Cl ×4 at 0.2613 0.7603 0.5000; neighbours 1 Al at 2.11 Å
Cl ×4 at 0.8685 0.0041 0.5000; neighbours 1 Al at 2.13 Å
Volume 197.6 Å³ per formula unit, formation energy −1.150 eV/atom

CeEuB12
Space group P4/mmm (No. 123), 14 atoms in the conventional cell
Cell: a = 5.853 Å, c = 4.137 Å
Ce ×1 at 0.0000 0.0000 0.0000; neighbours 24 B at 3.04 Å, 2 Ce at 4.14 Å, 4 Eu at 4.14 Å
Eu ×1 at 0.5000 0.5000 0.0000; neighbours 24 B at 3.04 Å, 2 Eu at 4.14 Å, 4 Ce at 4.14 Å
B ×4 at 0.0000 0.5000 0.2006; neighbours 5 B at 1.66–1.75 Å, 2 Eu at 3.04 Å, 2 Ce at 3.04 Å
B ×8 at 0.1498 0.6496 0.5000; neighbours 5 B at 1.66–1.75 Å, 2 Eu at 3.04 Å, 2 Ce at 3.04 Å
Volume 141.7 Å³ per formula unit, formation energy −0.536 eV/atom

CoSe
Space group P6_3/mmc (No. 194), 4 atoms in the conventional cell
Cell: a = 3.627 Å, c = 5.268 Å
Co ×2 at 0.0000 0.0000 0.5000; neighbours 6 Se at 2.47 Å
Se ×2 at 0.6667 0.3333 0.7500; neighbours 6 Co at 2.47 Å
Volume 30.0 Å³ per formula unit, formation energy −0.299 eV/atom